# Relaxed crystal structures (calculated, machine-learned potential, ±5 kJ/mol per atom)

### YNiAl
Space group Amm2 (No. 38), 24 atoms in the conventional cell
Cell: a = 8.589 Å, b = 5.398 Å, c = 9.128 Å
Y ×4; neighbours 5 Ni at 2.92–3.11 Å, 7 Al at 3.10–3.24 Å, 4 Y at 3.17–3.57 Å
Y ×4; neighbours 7 Ni at 2.95–3.21 Å, 5 Al at 3.13–3.14 Å, 4 Y at 3.13–3.25 Å
Al ×2; neighbours 2 Ni at 2.56 Å, 4 Al at 2.63–2.67 Å, 6 Y at 3.13–3.24 Å
Al ×4; neighbours 2 Ni at 2.56 Å, 4 Al at 2.63–2.73 Å, 6 Y at 3.14–3.20 Å
Al ×2; neighbours 6 Ni at 2.52–2.78 Å, 6 Y at 3.10–3.13 Å
Ni ×4; neighbours 2 Al at 2.52–2.78 Å, 4 Ni at 2.64–2.76 Å, 6 Y at 2.92–3.21 Å
Ni ×4; neighbours 4 Al at 2.55 Å, 2 Ni at 2.76 Å, 6 Y at 3.06–3.17 Å
Volume 52.9 Å³ per formula unit, formation energy -151 kJ/mol

### Tb2Fe17C
Space group C2/m (No. 12), 40 atoms in the conventional cell
Cell: a = 9.633 Å, b = 8.589 Å, c = 6.419 Å, β = 98.99 °
Tb ×4; neighbours 1 C at 2.50 Å, 19 Fe at 3.01–3.30 Å, 1 Tb at 3.93 Å
Fe ×4; neighbours 1 C at 1.86 Å, 10 Fe at 2.43–2.71 Å, 2 Tb at 3.12 Å
Fe ×8; neighbours 10 Fe at 2.43–2.76 Å, 2 Tb at 3.01–3.07 Å
Fe ×4; neighbours 1 C at 1.92 Å, 9 Fe at 2.47–2.67 Å, 3 Tb at 3.12–3.24 Å
Fe ×8; neighbours 9 Fe at 2.47–2.66 Å, 3 Tb at 3.06–3.29 Å
Fe ×4; neighbours 13 Fe at 2.39–2.76 Å, 1 Tb at 3.03 Å
Fe ×2; neighbours 10 Fe at 2.43–2.61 Å, 2 Tb at 3.26 Å
Fe ×4; neighbours 10 Fe at 2.43–2.63 Å, 2 Tb at 3.30 Å
C ×2; neighbours 4 Fe at 1.86–1.92 Å, 2 Tb at 2.50 Å
Volume 262.3 Å³ per formula unit, formation energy -25 kJ/mol